Crystal structure (calculated, from a machine-learned potential, ±3 kJ/mol per atom)

CuCl
Space group Pa-3 (No. 205), 16 atoms in the conventional cell
Cell: a = 6.549 Å
Cu ×8 at 0.1296 0.3704 0.6296
Cl ×8 at 0.6517 0.8483 0.1517
Volume 35.1 Å³ per formula unit, formation energy -129 kJ/mol